Crystal structure (computed, from a machine-learned potential, ±1.2 kcal/mol per atom)

### Au2ZnAl
Space group Cm (No. 8), 8 atoms in the conventional cell
Cell: a = 9.082 Å, b = 3.264 Å, c = 4.391 Å, β = 105.10 °
Al ×2 at 0.5031 0.5000 0.0413; neighbours 7 Au at 2.64–2.75 Å, 3 Zn at 2.89–2.96 Å
Zn ×2 at 0.7490 0.5000 0.7104; neighbours 7 Au at 2.61–2.76 Å, 3 Al at 2.89–2.96 Å
Au ×2 at 0.5056 0.0000 0.5466; neighbours 3 Zn at 2.61–2.69 Å, 4 Al at 2.72–2.75 Å, 6 Au at 2.94–3.26 Å
Au ×2 at 0.7424 0.0000 0.2016; neighbours 3 Al at 2.64–2.66 Å, 4 Zn at 2.72–2.76 Å, 6 Au at 2.94–3.26 Å
Volume 62.8 Å³ per formula unit, formation energy -26 kcal/mol

* * *

Crystal structures (±0.05 eV per atom)

ZrAu2Al
Space group P4/mmm (No. 123), 4 atoms in the conventional cell
Cell: a = 3.131 Å, c = 7.051 Å
Zr ×1 at 0.5000 0.5000 0.5000
Al ×1 at 0.5000 0.5000 0.0000
Au ×2 at 0.0000 0.0000 0.7824
Volume 69.1 Å³ per formula unit, formation energy -1.94 eV per formula unit

---

Al23B50
Space group P-1 (No. 2), 73 atoms in the conventional cell
Cell: a = 6.096 Å, b = 10.225 Å, c = 10.227 Å, α = 95.85 °, β = 95.47 °, γ = 96.86 °
Al ×2 at 0.8436 0.5276 0.6058
Al ×2 at 0.7692 0.2792 0.3929
Al ×2 at 0.4425 0.3205 0.5984
Al ×2 at 0.6937 0.0471 0.1986
Al ×2 at 0.3578 0.0834 0.3953
Al ×2 at 0.6110 0.7997 0.9929
Al ×2 at 0.0397 0.1193 0.5994
Al ×2 at 0.2823 0.8418 0.1978
Al ×2 at 0.5330 0.5672 0.8006
Al ×2 at 0.1964 0.6030 0.9962
Al ×2 at 0.8790 0.6380 0.1983
Al ×1 at 0.0000 0.0000 0.0000
B ×2 at 0.2217 0.4920 0.6342
B ×2 at 0.1396 0.5869 0.7666
B ×2 at 0.3798 0.3067 0.3663
B ×2 at 0.0610 0.3459 0.5681
B ×2 at 0.1397 0.2534 0.4332
B ×2 at 0.2995 0.0667 0.1666
B ×2 at 0.3835 0.9718 0.0352
B ×2 at 0.8202 0.2929 0.6335
B ×2 at 0.7412 0.3851 0.7679
B ×2 at 0.9799 0.1069 0.3663
B ×2 at 0.0598 0.0133 0.2331
B ×2 at 0.2193 0.8267 0.9665
B ×2 at 0.2971 0.7339 0.8327
B ×2 at 0.7401 0.0522 0.4344
B ×2 at 0.6602 0.1462 0.5666
B ×2 at 0.9023 0.8648 0.1691
B ×2 at 0.9798 0.7735 0.0333
B ×2 at 0.4202 0.0936 0.6330
B ×2 at 0.3397 0.1870 0.7662
B ×2 at 0.8204 0.6266 0.9666
B ×2 at 0.8996 0.5332 0.8332
B ×2 at 0.5805 0.5724 0.0344
B ×2 at 0.4995 0.6667 0.1663
B ×2 at 0.5426 0.7861 0.7676
B ×2 at 0.5418 0.4532 0.4341
Volume 625.9 Å³ per formula unit, formation energy -4.71 eV per formula unit